# Crystal structure (calculated, ±0.05 eV/atom)

### ZrMoSi
Space group Pnma (No. 62), 12 atoms in the conventional cell
Cell: a = 6.937 Å, b = 3.513 Å, c = 8.187 Å
Zr ×4 at 0.5427 0.2500 0.8323; neighbours 5 Si at 2.73–2.91 Å, 6 Mo at 2.99–3.41 Å, 6 Zr at 3.31–3.72 Å
Si ×4 at 0.7572 0.2500 0.1373; neighbours 4 Mo at 2.51–2.67 Å, 5 Zr at 2.73–2.91 Å
Mo ×4 at 0.6323 0.2500 0.4385; neighbours 4 Si at 2.51–2.67 Å, 4 Mo at 2.73–3.51 Å, 6 Zr at 2.99–3.41 Å
Volume 49.9 Å³ per formula unit, formation energy -0.755 eV/atom